# Crystal structures (calculated, from a machine-learned potential, ±0.05 eV/atom)

### Li2PrAl
Space group Fm-3m (No. 225), 16 atoms in the conventional cell
Cell: a = 6.846 Å
Li ×8 at 0.2500 0.7500 0.7500; neighbours 4 Pr at 2.96 Å, 4 Al at 2.96 Å
Pr ×4 at 0.5000 0.5000 0.0000; neighbours 8 Li at 2.96 Å, 6 Al at 3.42 Å, 12 Pr at 4.84 Å
Al ×4 at 0.5000 0.0000 0.0000; neighbours 8 Li at 2.96 Å, 6 Pr at 3.42 Å
Volume 80.2 Å³ per formula unit, formation energy -0.203 eV/atom

### NaBiMo2O8
Space group I-4 (No. 82), 24 atoms in the conventional cell
Cell: a = 5.229 Å, c = 11.392 Å
Na ×2 at 0.0000 0.5000 0.7500; neighbours 8 O at 2.47–2.50 Å
Bi ×2 at 0.0000 0.0000 0.0000; neighbours 8 O at 2.43–2.44 Å
Mo ×2 at 0.0000 0.0000 0.5000; neighbours 4 O at 1.78 Å
Mo ×2 at 0.5000 0.0000 0.7500; neighbours 4 O at 1.78 Å
O ×8 at 0.7394 0.1480 0.8371; neighbours 1 Mo at 1.78 Å, 1 Bi at 2.43 Å, 1 Na at 2.50 Å
O ×8 at 0.8458 0.2427 0.5830; neighbours 1 Mo at 1.78 Å, 1 Bi at 2.44 Å, 1 Na at 2.47 Å
Volume 155.8 Å³ per formula unit, formation energy -1.924 eV/atom

### Sr2AuO4
Space group C2 (No. 5), 28 atoms in the conventional cell
Cell: a = 10.797 Å, b = 7.365 Å, c = 7.327 Å, β = 128.67 °
Sr ×4 at 0.6743 0.0975 0.4415; neighbours 6 O at 2.31–2.80 Å
Sr ×4 at 0.2760 0.3879 0.9964; neighbours 6 O at 2.35–2.75 Å
Au ×2 at 0.5000 0.5978 0.5000; neighbours 6 O at 2.02–2.13 Å
Au ×2 at 0.0000 0.2112 0.0000; neighbours 4 O at 1.99–2.13 Å
O ×4 at 0.2337 0.1164 0.7732; neighbours 1 Au at 2.02 Å, 3 Sr at 2.33–2.44 Å
O ×4 at 0.9638 0.2816 0.6873; neighbours 2 Au at 2.13 Å, 3 Sr at 2.60–2.80 Å
O ×4 at 0.2684 0.6705 0.8149; neighbours 1 Au at 1.99 Å, 3 Sr at 2.31–2.44 Å
O ×4 at 0.4477 0.4167 0.6490; neighbours 1 Au at 2.02 Å, 3 Sr at 2.45–2.68 Å
Volume 113.7 Å³ per formula unit, formation energy -1.736 eV/atom